Crystal structures (computed, ±5 kJ/mol per atom)

Mn3OF5
Space group P2/m (No. 10), 18 atoms in the conventional cell
Cell: a = 4.889 Å, b = 3.090 Å, c = 14.601 Å, β = 91.75 °
Mn ×1 at 0.0000 0.0000 0.5000; neighbours 6 F at 2.07–2.15 Å
Mn ×2 at 0.9842 0.0000 0.8277; neighbours 1 O at 2.04 Å, 5 F at 2.09–2.11 Å
Mn ×2 at 0.5190 0.5000 0.6740; neighbours 2 O at 1.90 Å, 4 F at 2.07–2.15 Å
Mn ×1 at 0.5000 0.5000 0.0000; neighbours 6 F at 2.08–2.10 Å
O ×2 at 0.3131 0.0000 0.2730; neighbours 3 Mn at 1.90–2.04 Å
F ×2 at 0.1931 0.5000 0.7638; neighbours 3 Mn at 2.09 Å
F ×2 at 0.1947 0.5000 0.0981; neighbours 3 Mn at 2.09 Å
F ×2 at 0.2116 0.5000 0.4396; neighbours 3 Mn at 2.07–2.15 Å
F ×2 at 0.3142 0.0000 0.6068; neighbours 3 Mn at 2.07–2.15 Å
F ×2 at 0.3002 0.0000 0.9298; neighbours 3 Mn at 2.08–2.11 Å
Volume 110.2 Å³ per formula unit, formation energy -2365 kJ/mol

---

CoC8N6
Space group Pmna (No. 53), 30 atoms in the conventional cell
Cell: a = 7.491 Å, b = 5.233 Å, c = 10.370 Å
Co ×2 at 0.5000 0.5000 0.5000; neighbours 6 N at 2.10–2.13 Å
C ×4 at 0.0000 0.1165 0.7510; neighbours 1 N at 1.16 Å, 1 C at 1.40 Å
C ×4 at 0.0000 0.9212 0.6586; neighbours 3 C at 1.40 Å
C ×8 at 0.1598 0.8119 0.6153; neighbours 1 N at 1.16 Å, 1 C at 1.40 Å
N ×8 at 0.2898 0.7185 0.5771; neighbours 1 C at 1.16 Å, 1 Co at 2.10 Å
N ×4 at 0.0000 0.2764 0.8287; neighbours 1 C at 1.16 Å, 1 Co at 2.13 Å
Volume 203.3 Å³ per formula unit, formation energy 635 kJ/mol


Crystal structure (±0.03 eV/atom)

ZnTbB5O10
Space group P2_1/c (No. 14), 68 atoms in the conventional cell
Cell: a = 8.531 Å, b = 7.576 Å, c = 12.263 Å, β = 130.49 °
Tb ×4 at 0.0544 0.1812 0.2385; neighbours 10 O at 2.26–2.87 Å
Zn ×4 at 0.5201 0.4098 0.1265; neighbours 5 O at 2.02–2.16 Å
B ×4 at 0.3396 0.5747 0.2568; neighbours 4 O at 1.46–1.49 Å
B ×4 at 0.4780 0.1883 0.9122; neighbours 3 O at 1.36 Å
B ×4 at 0.1517 0.8987 0.4938; neighbours 3 O at 1.34–1.38 Å
B ×4 at 0.9134 0.3253 0.3949; neighbours 4 O at 1.45–1.49 Å
B ×4 at 0.7220 0.5314 0.4440; neighbours 4 O at 1.45–1.50 Å
O ×4 at 0.8086 0.2056 0.2715; neighbours 2 B at 1.46 Å, 1 Tb at 2.39 Å
O ×4 at 0.5765 0.6507 0.0706; neighbours 1 B at 1.37 Å, 2 Zn at 2.04–2.11 Å, 1 Tb at 2.42 Å
O ×4 at 0.8836 0.4458 0.1257; neighbours 1 B at 1.34 Å, 2 Tb at 2.26–2.33 Å
O ×4 at 0.3087 0.5328 0.1254; neighbours 2 B at 1.36–1.49 Å, 1 Zn at 2.02 Å
O ×4 at 0.3129 0.4090 0.3032; neighbours 2 B at 1.37–1.46 Å, 1 Tb at 2.49 Å
O ×4 at 0.5453 0.6491 0.3636; neighbours 2 B at 1.45 Å, 1 Zn at 2.08 Å
O ×4 at 0.7662 0.4713 0.3503; neighbours 2 B at 1.49 Å, 1 Zn at 2.16 Å, 1 Tb at 2.87 Å
O ×4 at 0.0944 0.3929 0.4187; neighbours 2 B at 1.47 Å, 2 Tb at 2.57–2.63 Å
O ×4 at 0.6737 0.1266 0.9907; neighbours 2 B at 1.36–1.50 Å, 1 Tb at 2.67 Å
O ×4 at 0.9760 0.2299 0.5207; neighbours 2 B at 1.38–1.45 Å, 1 Tb at 2.39 Å
Volume 150.7 Å³ per formula unit, formation energy -2.866 eV/atom